## XCu2SiS4, X = Zn, Cd and Hg, space group Pmn2_1 (No. 31) (calculated, ±0.03 eV/atom)

ZnCu2SiS4: a 7.301 Å; b 6.441 Å; c 6.121 Å; volume per formula unit 143.9 Å³; X–S distance 2.32 Å; formation energy −0.748 eV/atom. CdCu2SiS4: a 7.582 Å; b 6.451 Å; c 6.232 Å; volume per formula unit 152.4 Å³; X–S distance 2.51 Å; formation energy −0.694 eV/atom. HgCu2SiS4: a 7.563 Å; b 6.454 Å; c 6.252 Å; volume per formula unit 152.6 Å³; X–S distance 2.52 Å; formation energy −0.554 eV/atom.

* * *

## CuE3SiS7, E = La, Ce, Pr, Nd, Sm, Gd, Tb, Dy, Ho and Er, space group P6_3 (No. 173) (±3 kJ/mol per atom)

- CuLa3SiS7: a 10.290 Å, c 5.772 Å, E–S distance 2.87 Å, energy of formation -2208 kJ/mol
- CuCe3SiS7: a 10.182 Å, c 5.730 Å, E–S distance 2.84 Å, energy of formation -2177 kJ/mol
- CuPr3SiS7: a 10.119 Å, c 5.708 Å, E–S distance 2.82 Å, energy of formation -2142 kJ/mol
- CuNd3SiS7: a 10.069 Å, c 5.691 Å, E–S distance 2.81 Å, energy of formation -2135 kJ/mol
- CuSm3SiS7: a 9.990 Å, c 5.665 Å, E–S distance 2.80 Å, energy of formation -2104 kJ/mol
- CuGd3SiS7: a 9.918 Å, c 5.629 Å, E–S distance 2.78 Å, energy of formation -2088 kJ/mol
- CuTb3SiS7: a 9.870 Å, c 5.618 Å, E–S distance 2.77 Å, energy of formation -2089 kJ/mol
- CuDy3SiS7: a 9.832 Å, c 5.635 Å, E–S distance 2.76 Å, energy of formation -2097 kJ/mol
- CuHo3SiS7: a 9.793 Å, c 5.630 Å, E–S distance 2.75 Å, energy of formation -2090 kJ/mol
- CuEr3SiS7: a 9.760 Å, c 5.621 Å, E–S distance 2.74 Å, energy of formation -2086 kJ/mol

* * *

## Crystal structures (±0.07 eV/atom)

### DyTh
Space group Pm-3m (No. 221), 2 atoms in the conventional cell
Cell: a = 3.968 Å
Dy ×1 at 0.0000 0.0000 0.0000
Th ×1 at 0.5000 0.5000 0.5000
Volume 62.5 Å³ per formula unit, formation energy 0.099 eV/atom

### Dy3Tl5
Space group Cmcm (No. 63), 32 atoms in the conventional cell
Cell: a = 9.900 Å, b = 8.041 Å, c = 10.291 Å
Dy ×4 at 0.0000 0.6166 0.2500
Dy ×8 at 0.2946 0.5000 0.5000
Tl ×4 at 0.0000 0.0028 0.2500
Tl ×8 at 0.0000 0.3043 0.0407
Tl ×8 at 0.7805 0.2874 0.2500
Volume 204.8 Å³ per formula unit, formation energy −0.498 eV/atom

### DyTl3
Space group Pm-3m (No. 221), 4 atoms in the conventional cell
Cell: a = 4.640 Å
Dy ×1 at 0.0000 0.0000 0.0000
Tl ×3 at 0.0000 0.5000 0.5000
Volume 99.9 Å³ per formula unit, formation energy −0.406 eV/atom

### DyTl
Space group Pm-3m (No. 221), 2 atoms in the conventional cell
Cell: a = 3.745 Å
Dy ×1 at 0.0000 0.0000 0.0000
Tl ×1 at 0.5000 0.5000 0.5000
Volume 52.5 Å³ per formula unit, formation energy −0.525 eV/atom

* * *

## DyZ, Z = Al, In and Tl, space group Pm-3m (No. 221) (±5 kJ/mol per atom)

| compound | a (Å) | volume per formula unit (Å³) | Z–Dy distance (Å) | energy of formation (kJ/mol) |
| --- | --- | --- | --- | --- |
| DyAl | 3.557 | 45.0 | 3.08 | -91 |
| DyIn | 3.714 | 51.2 | 3.22 | -114 |
| DyTl | 3.745 | 52.5 | 3.24 | -101 |

* * *

## Crystal structures (±0.05 eV/atom)

### Dy
Space group P6_3/mmc (No. 194), 2 atoms in the conventional cell
Cell: a = 3.542 Å, c = 5.639 Å
Dy ×2 at 0.3333 0.6667 0.2500; neighbours 12 Dy at 3.48–3.54 Å
Volume 30.6 Å³ per formula unit, formation energy 0.000 eV/atom
Same arrangement of atoms: Rh, Pb, Ag, Y

### Dy3Er
Space group Pm-3m (No. 221), 4 atoms in the conventional cell
Cell: a = 4.941 Å
Dy ×3 at 0.5000 0.0000 0.0000; neighbours 4 Er at 3.49 Å, 8 Dy at 3.49 Å
Er ×1 at 0.5000 0.5000 0.5000; neighbours 12 Dy at 3.49 Å
Volume 120.6 Å³ per formula unit, formation energy 0.023 eV/atom
Same arrangement of atoms: Eu3Zr, Yb3Pb, Sr3Cr, Rb3In

### DyErMn4
Space group P-3m1 (No. 164), 12 atoms in the conventional cell
Cell: a = 5.394 Å, c = 8.565 Å
Dy ×2 at 0.6667 0.3333 0.4373; neighbours 12 Mn at 3.11–3.16 Å, 1 Er at 3.22 Å, 3 Dy at 3.29 Å
Er ×2 at 0.3333 0.6667 0.9383; neighbours 12 Mn at 3.07–3.16 Å, 1 Dy at 3.22 Å, 3 Er at 3.29 Å
Mn ×1 at 0.0000 0.0000 0.5000; neighbours 6 Mn at 2.66 Å, 6 Dy at 3.16 Å
Mn ×1 at 0.0000 0.0000 0.0000; neighbours 6 Mn at 2.64 Å, 6 Er at 3.16 Å
Mn ×6 at 0.6654 0.8327 0.2481; neighbours 6 Mn at 2.64–2.71 Å, 3 Er at 3.07–3.13 Å, 3 Dy at 3.11–3.15 Å
Volume 107.9 Å³ per formula unit, formation energy -0.033 eV/atom
Same arrangement of atoms: ZrTiFe4, MgYAl4, ZrTiMn4, Be4CrMo

* * *

## DyX2, X = Mn, Tc and Re, space group P6_3/mmc (No. 194)

DyMn2: a 5.422 Å; c 8.590 Å; volume per formula unit 54.7 Å³; shortest distance from X 2.66 Å; formation energy -0.025 eV/atom. DyTc2: a 5.346 Å; c 8.808 Å; volume per formula unit 54.5 Å³; shortest distance from X 2.60 Å; formation energy -0.191 eV/atom. DyRe2: a 5.384 Å; c 8.775 Å; volume per formula unit 55.1 Å³; shortest distance from X 2.63 Å; formation energy -0.207 eV/atom.